## Relaxed crystal structures (calculated, ±0.03 eV/atom)

### NaTlO
Space group Pm (No. 6), 12 atoms in the conventional cell
Cell: a = 6.054 Å, b = 3.488 Å, c = 11.351 Å, β = 101.26 °
Na ×1 at 0.2389 0.5000 0.5952; neighbours 3 O at 2.27–2.31 Å
Na ×1 at 0.6241 0.5000 0.9007; neighbours 3 O at 2.28 Å
Na ×1 at 0.8362 0.0000 0.0982; neighbours 3 O at 2.32–2.41 Å
Na ×1 at 0.0882 0.0000 0.9019; neighbours 3 O at 2.25 Å
Tl ×1 at 0.8348 0.5000 0.3844; neighbours 3 O at 2.40–2.51 Å
Tl ×1 at 0.3497 0.5000 0.1049; neighbours 3 O at 2.27–2.41 Å
Tl ×1 at 0.3130 0.0000 0.3571; neighbours 3 O at 2.60–3.00 Å
Tl ×1 at 0.7216 0.0000 0.6371; neighbours 3 O at 2.25–2.44 Å
O ×1 at 0.9861 0.5000 0.0041; neighbours 5 Na at 2.25–2.32 Å, 1 Tl at 2.27 Å
O ×1 at 0.5446 0.5000 0.5009; neighbours 1 Na at 2.31 Å, 5 Tl at 2.40–2.60 Å
O ×1 at 0.4592 0.0000 0.9813; neighbours 4 Na at 2.25–2.41 Å, 2 Tl at 2.41 Å
O ×1 at 0.0036 0.0000 0.5341; neighbours 4 Tl at 2.25–3.00 Å, 2 Na at 2.27 Å
Volume 58.8 Å³ per formula unit, formation energy -0.977 eV/atom

### NaTmO2
Space group R-3m (No. 166), 12 atoms in the conventional cell
Cell: a = 3.351 Å, c = 16.422 Å
Na ×3 at 0.3333 0.6667 0.1667; neighbours 6 O at 2.50 Å
Tm ×3 at 0.6667 0.3333 0.3333; neighbours 6 O at 2.25 Å
O ×6 at 0.0000 0.0000 0.2631; neighbours 3 Tm at 2.25 Å, 3 Na at 2.50 Å
Volume 53.2 Å³ per formula unit, formation energy -3.144 eV/atom
Same arrangement of atoms: NaSmS2, AlTiN2, CaMnS2, CdMnO2

### NaTmO2
Space group I4_1/amd (No. 141), 16 atoms in the conventional cell, origin choice 2
Cell: a = 4.544 Å, c = 10.053 Å
Na ×4 at 0.5000 0.2500 0.1250; neighbours 6 O at 2.29–2.79 Å
Tm ×4 at 0.0000 0.7500 0.1250; neighbours 6 O at 2.24–2.29 Å
O ×8 at 0.0000 0.7500 0.3478; neighbours 3 Tm at 2.24–2.29 Å, 3 Na at 2.29–2.79 Å
Volume 51.9 Å³ per formula unit, formation energy -3.140 eV/atom
Same arrangement of atoms: AgYbS2, LiCrO2